Crystal structures (calculated, machine-learned potential, ±1.2 kcal/mol per atom)

### LiFeVH2P2O10
Space group P1 (No. 1), 17 atoms in the conventional cell
Cell: a = 5.160 Å, b = 5.183 Å, c = 7.267 Å, α = 109.88 °, β = 106.34 °, γ = 96.99 °
Li ×1 at 0.9366 0.5752 0.1452; neighbours 5 O at 1.93–2.39 Å
V ×1 at 0.5081 0.5133 0.5040; neighbours 6 O at 1.87–2.03 Å
Fe ×1 at 0.0020 0.0157 0.9932; neighbours 6 O at 1.91–2.03 Å
P ×1 at 0.5539 0.8818 0.2300; neighbours 4 O at 1.52–1.55 Å
P ×1 at 0.4430 0.1388 0.7667; neighbours 4 O at 1.51–1.55 Å
H ×1 at 0.0015 0.3054 0.3445; neighbours 1 O at 0.98 Å
H ×1 at 0.9890 0.5566 0.7082; neighbours 1 O at 0.97 Å
O ×1 at 0.8545 0.6705 0.7236; neighbours 1 H at 0.97 Å, 1 V at 1.89 Å, 1 Fe at 2.02 Å
O ×1 at 0.6609 0.1898 0.3905; neighbours 1 P at 1.54 Å, 1 V at 1.96 Å
O ×1 at 0.3575 0.3248 0.6424; neighbours 1 P at 1.55 Å, 1 V at 1.87 Å
O ×1 at 0.7116 0.8368 0.0781; neighbours 1 P at 1.52 Å, 1 Li at 1.98 Å, 1 Fe at 2.01 Å
O ×1 at 0.2401 0.8051 0.1228; neighbours 1 P at 1.52 Å, 1 Li at 1.93 Å, 1 Fe at 1.99 Å
O ×1 at 0.7564 0.2334 0.8852; neighbours 1 P at 1.53 Å, 1 Fe at 1.97 Å, 1 Li at 1.98 Å
O ×1 at 0.2892 0.1785 0.9190; neighbours 1 P at 1.51 Å, 1 Fe at 1.91 Å
O ×1 at 0.6293 0.6754 0.3380; neighbours 1 P at 1.55 Å, 1 V at 1.88 Å, 1 Li at 2.39 Å
O ×1 at 0.3623 0.8303 0.6104; neighbours 1 P at 1.54 Å, 1 V at 1.90 Å
O ×1 at 0.1299 0.3443 0.2757; neighbours 1 H at 0.98 Å, 1 Li at 1.96 Å, 1 V at 2.03 Å, 1 Fe at 2.03 Å
Volume 170.2 Å³ per formula unit, formation energy -860 kcal/mol

---

### LiFeH8S2O12
Space group P2_1/c (No. 14), 96 atoms in the conventional cell
Cell: a = 9.598 Å, b = 9.181 Å, c = 11.103 Å, β = 99.22 °
Li ×4 at 0.2593 0.3259 0.8561; neighbours 4 O at 1.93–2.49 Å
Fe ×2 at 0.0000 0.5000 0.0000; neighbours 6 O at 1.95–2.07 Å
Fe ×2 at 0.5000 0.0000 0.0000; neighbours 6 O at 1.91–2.09 Å
H ×4 at 0.5101 0.2712 0.9338; neighbours 1 O at 1.00 Å
H ×4 at 0.5610 0.7370 0.9494; neighbours 1 O at 0.99 Å
H ×4 at 0.7544 0.0449 0.9221; neighbours 1 O at 0.98 Å
H ×4 at 0.2322 0.9439 0.9348; neighbours 1 O at 0.99 Å
H ×4 at 0.7526 0.6257 0.9031; neighbours 1 O at 0.99 Å
H ×4 at 0.8787 0.7277 0.8992; neighbours 1 O at 1.00 Å
H ×4 at 0.9096 0.2428 0.8970; neighbours 1 O at 0.98 Å
H ×4 at 0.7797 0.3467 0.9069; neighbours 1 O at 0.98 Å
S ×4 at 0.5274 0.4873 0.7977; neighbours 4 O at 1.45–1.49 Å
S ×4 at 0.9690 0.9705 0.7794; neighbours 4 O at 1.45–1.51 Å
O ×4 at 0.6989 0.0540 0.9886; neighbours 2 H at 0.98 Å, 1 Fe at 2.00 Å
O ×4 at 0.8433 0.6540 0.9527; neighbours 2 H at 0.99 Å, 1 Fe at 2.07 Å, 1 Li at 2.49 Å
O ×4 at 0.8810 0.3318 0.9360; neighbours 2 H at 0.98 Å, 1 Fe at 1.98 Å
O ×4 at 0.5635 0.7833 0.0299; neighbours 2 H at 0.99 Å, 1 Fe at 2.09 Å, 1 Li at 2.19 Å
O ×4 at 0.5866 0.6335 0.8253; neighbours 1 S at 1.47 Å
O ×4 at 0.6106 0.3793 0.8770; neighbours 1 S at 1.47 Å
O ×4 at 0.9104 0.0659 0.8639; neighbours 1 S at 1.46 Å
O ×4 at 0.0741 0.5292 0.8477; neighbours 1 S at 1.51 Å, 1 Fe at 1.95 Å
O ×4 at 0.9011 0.8253 0.7777; neighbours 1 S at 1.48 Å, 1 Li at 1.96 Å
O ×4 at 0.1215 0.9624 0.8069; neighbours 1 S at 1.45 Å
O ×4 at 0.4563 0.9521 0.8304; neighbours 1 S at 1.49 Å, 1 Fe at 1.91 Å
O ×4 at 0.3799 0.4786 0.8111; neighbours 1 S at 1.45 Å, 1 Li at 1.93 Å
Volume 241.4 Å³ per formula unit, formation energy -788 kcal/mol

---

### LiFeHSO5
Space group P2_1/c (No. 14), 36 atoms in the conventional cell
Cell: a = 9.479 Å, b = 5.458 Å, c = 7.337 Å, β = 109.34 °
Li ×4 at 0.4216 0.5697 0.1789; neighbours 4 O at 1.93–1.97 Å
Fe ×4 at 0.9443 0.2367 0.3738; neighbours 6 O at 2.04–2.20 Å
H ×4 at 0.1711 0.5049 0.9053; neighbours 1 O at 0.97 Å
S ×4 at 0.7084 0.9345 0.0124; neighbours 4 O at 1.46–1.49 Å
O ×4 at 0.9284 0.0759 0.6275; neighbours 1 H at 0.97 Å, 3 Fe at 2.04–2.11 Å
O ×4 at 0.8498 0.5640 0.4655; neighbours 1 S at 1.49 Å, 2 Fe at 2.20 Å
O ×4 at 0.7376 0.4499 0.7034; neighbours 1 S at 1.48 Å, 1 Li at 1.97 Å, 1 Fe at 2.20 Å
O ×4 at 0.3428 0.3179 0.9840; neighbours 1 S at 1.46 Å, 1 Li at 1.95 Å
O ×4 at 0.4053 0.5772 0.6340; neighbours 1 S at 1.47 Å, 2 Li at 1.93–1.95 Å
Volume 89.5 Å³ per formula unit, formation energy -365 kcal/mol

---

### Mg2FeH6
Space group Fm-3m (No. 225), 36 atoms in the conventional cell
Cell: a = 6.344 Å
Mg ×8 at 0.2500 0.2500 0.2500; neighbours 12 H at 2.24 Å
Fe ×4 at 0.0000 0.0000 0.5000; neighbours 6 H at 1.55 Å
H ×24 at 0.0000 0.5000 0.7554; neighbours 1 Fe at 1.55 Å, 4 Mg at 2.24 Å
Volume 63.8 Å³ per formula unit, formation energy -61 kcal/mol
Same arrangement of atoms: Mg2OsH6, Cs2TeI6, Eu2RuH6, Cs2ReCl6

---

### MgFeH4NS2O8
Space group P1 (No. 1), 17 atoms in the conventional cell
Cell: a = 4.787 Å, b = 4.864 Å, c = 11.296 Å, α = 101.26 °, β = 92.14 °, γ = 115.31 °
Mg ×1 at 0.0479 0.1834 0.2440; neighbours 3 O at 2.00–2.03 Å
Fe ×1 at 0.9179 0.9782 0.9441; neighbours 6 O at 1.98–2.43 Å
H ×1 at 0.0037 0.3885 0.6525; neighbours 1 N at 1.03 Å
H ×1 at 0.3237 0.7183 0.6438; neighbours 1 N at 1.03 Å
H ×1 at 0.3366 0.3761 0.6192; neighbours 1 N at 1.02 Å
H ×1 at 0.1241 0.4383 0.5167; neighbours 1 N at 1.03 Å
S ×1 at 0.3370 0.7593 0.1151; neighbours 4 O at 1.44–1.49 Å
S ×1 at 0.5181 0.2527 0.8097; neighbours 4 O at 1.47 Å
N ×1 at 0.1961 0.4815 0.6082; neighbours 4 H at 1.02 Å
O ×1 at 0.2772 0.9205 0.2286; neighbours 1 S at 1.47 Å, 1 Mg at 2.00 Å
O ×1 at 0.1960 0.7991 0.0088; neighbours 1 S at 1.44 Å, 1 Fe at 2.06 Å
O ×1 at 0.2160 0.4220 0.1136; neighbours 1 S at 1.48 Å, 1 Mg at 2.03 Å, 1 Fe at 2.43 Å
O ×1 at 0.6807 0.8901 0.1147; neighbours 1 S at 1.49 Å, 1 Mg at 2.03 Å, 1 Fe at 2.29 Å
O ×1 at 0.1826 0.0464 0.8035; neighbours 1 S at 1.48 Å, 1 Fe at 2.06 Å
O ×1 at 0.5689 0.5793 0.8300; neighbours 1 S at 1.47 Å, 1 Fe at 2.08 Å
O ×1 at 0.6983 0.2260 0.9111; neighbours 1 S at 1.47 Å, 1 Fe at 1.98 Å
O ×1 at 0.6089 0.1607 0.6905; neighbours 1 S at 1.48 Å
Volume 231.0 Å³ per formula unit, formation energy -498 kcal/mol

---

### MgFe2H2O4
Space group P1 (No. 1), 9 atoms in the conventional cell
Cell: a = 3.110 Å, b = 4.208 Å, c = 5.942 Å, α = 87.44 °, β = 89.70 °, γ = 89.82 °
Mg ×1 at 0.2251 0.7311 0.8391; neighbours 6 O at 2.07–2.15 Å
Fe ×1 at 0.2348 0.7739 0.3478; neighbours 6 O at 2.04–2.25 Å
Fe ×1 at 0.7305 0.2459 0.5812; neighbours 6 O at 2.02–2.25 Å
H ×1 at 0.7424 0.4794 0.1324; neighbours 1 O at 0.97 Å
H ×1 at 0.2493 0.2176 0.0118; neighbours 1 O at 0.98 Å
O ×1 at 0.7267 0.7438 0.6075; neighbours 2 Mg at 2.07 Å, 4 Fe at 2.11–2.20 Å
O ×1 at 0.2125 0.2575 0.3513; neighbours 4 Fe at 2.02–2.17 Å
O ×1 at 0.7300 0.7028 0.0840; neighbours 1 H at 0.97 Å, 2 Mg at 2.11–2.15 Å, 2 Fe at 2.22–2.25 Å
O ×1 at 0.2424 0.2270 0.8471; neighbours 1 H at 0.98 Å, 2 Mg at 2.09–2.12 Å, 2 Fe at 2.18–2.25 Å
Volume 77.7 Å³ per formula unit, formation energy -339 kcal/mol

---

### MgFe4H4O8
Space group P1 (No. 1), 17 atoms in the conventional cell
Cell: a = 2.950 Å, b = 7.099 Å, c = 7.402 Å, α = 99.22 °, β = 99.37 °, γ = 92.37 °
Mg ×1 at 0.8884 0.0092 0.9660; neighbours 5 O at 2.06–2.16 Å
Fe ×1 at 0.2144 0.1767 0.5766; neighbours 6 O at 1.97–2.12 Å
Fe ×1 at 0.6183 0.8201 0.4299; neighbours 6 O at 1.93–2.18 Å
Fe ×1 at 0.8394 0.6083 0.8135; neighbours 5 O at 2.01–2.30 Å
Fe ×1 at 0.9879 0.3904 0.1919; neighbours 5 O at 2.05–2.28 Å
H ×1 at 0.3698 0.3311 0.8897; neighbours 1 O at 1.01 Å
H ×1 at 0.4528 0.6754 0.1133; neighbours 1 O at 1.00 Å
H ×1 at 0.2438 0.7956 0.6783; neighbours 1 O at 0.98 Å
H ×1 at 0.5846 0.1879 0.3254; neighbours 1 O at 0.98 Å
O ×1 at 0.1006 0.9636 0.3505; neighbours 3 Fe at 1.93–2.04 Å
O ×1 at 0.7435 0.0405 0.6775; neighbours 3 Fe at 1.97–2.18 Å, 1 Mg at 2.16 Å
O ×1 at 0.4337 0.2104 0.0570; neighbours 2 Fe at 2.05–2.13 Å, 2 Mg at 2.06–2.11 Å
O ×1 at 0.3713 0.7970 0.9331; neighbours 2 Fe at 2.01–2.16 Å, 2 Mg at 2.06–2.13 Å
O ×1 at 0.3253 0.4015 0.7810; neighbours 1 H at 1.01 Å, 3 Fe at 1.99–2.11 Å
O ×1 at 0.5019 0.6023 0.2187; neighbours 1 H at 1.00 Å, 3 Fe at 1.99–2.13 Å
O ×1 at 0.1470 0.6952 0.5698; neighbours 1 H at 0.98 Å, 3 Fe at 2.04–2.30 Å
O ×1 at 0.6773 0.2949 0.4277; neighbours 1 H at 0.98 Å, 3 Fe at 2.07–2.28 Å
Volume 150.6 Å³ per formula unit, formation energy -577 kcal/mol

---

### MgFeHO2
Space group Cm (No. 8), 10 atoms in the conventional cell
Cell: a = 5.400 Å, b = 3.121 Å, c = 7.378 Å, β = 91.18 °
Mg ×2 at 0.3430 0.0000 0.2617; neighbours 3 O at 2.08 Å
Fe ×2 at 0.9992 0.0000 0.9349; neighbours 6 O at 2.04–2.26 Å
H ×2 at 0.3243 0.0000 0.6738; neighbours 1 O at 0.97 Å
O ×2 at 0.6725 0.0000 0.1200; neighbours 3 Mg at 2.08 Å, 3 Fe at 2.25 Å
O ×2 at 0.3287 0.0000 0.8050; neighbours 1 H at 0.97 Å, 3 Fe at 2.04 Å
Volume 62.2 Å³ per formula unit, formation energy -156 kcal/mol